# XAu3, X = V, Mn, Ni and Cu, space group P6_3/mmc (No. 194) (computed, from a machine-learned potential, ±5 kJ/mol per atom)

| compound | a (Å) | c (Å) | volume per formula unit (Å³) | X–Au distance (Å) | energy of formation (kJ/mol) |
| --- | --- | --- | --- | --- | --- |
| VAu3 | 5.724 | 4.610 | 65.4 | 2.82 | 8 |
| MnAu3 | 5.683 | 4.711 | 65.9 | 2.84 | -77 |
| NiAu3 | 5.560 | 4.585 | 61.4 | 2.78 | 18 |
| CuAu3 | 5.580 | 4.616 | 62.2 | 2.79 | -17 |


# MAu3, M = Ru, Pd, Ag and Cd, space group P6_3/mmc (No. 194)

| compound | a (Å) | c (Å) | volume per formula unit (Å³) | energy of formation (kJ/mol) |
| --- | --- | --- | --- | --- |
| RuAu3 | 5.710 | 4.597 | 64.9 | 153 |
| PdAu3 | 5.649 | 4.673 | 64.6 | -29 |
| AgAu3 | 5.703 | 4.736 | 66.7 | -13 |
| CdAu3 | 5.772 | 4.774 | 68.9 | -59 |


# XBrO, X = Sm, Eu, Gd, Ho, Er and Tm, space group P4/nmm (No. 129) (±0.03 eV/atom)

compound  a (Å)  c (Å)  volume per formula unit (Å³)  X–O distance (Å)  formation energy (eV/atom)
SmBrO     3.917  7.933  60.9                          2.28              -3.222
EuBrO     3.887  8.157  61.6                          2.27              -2.928
GdBrO     3.874  8.039  60.3                          2.26              -3.227
HoBrO     3.808  8.221  59.6                          2.22              -3.248
ErBrO     3.791  8.233  59.2                          2.21              -3.253
TmBrO     3.776  8.265  58.9                          2.20              -3.230


# Ce3T, T = Sm, Tb, Dy, Ho and Er, space group I4/mmm (No. 139) (±5 kJ/mol per atom)

compound  a (Å)  c (Å)   volume per formula unit (Å³)  formation energy (kJ/mol)
Ce3Sm     5.061  10.141  129.9                         14
Ce3Tb     5.048  10.117  128.9                         15
Ce3Dy     5.033  10.111  128.1                         13
Ce3Ho     5.024  10.105  127.5                         14
Ce3Er     5.022  10.100  127.3                         13